Dy hydrides (computed, ±1.2 kcal/mol per atom of the compound)

| compound | H per Dy | formation energy per Dy (kcal/mol) | formation energy per H (kcal/mol) |
| --- | --- | --- | --- |
| DyH2 | 2.00 | -51 | -26 |
| DyH3 | 3.00 | -61 | -20 |


Median bond lengths in relaxed crystals

Dy(II)–I: neighbours 6; average length, median 3.16 Å; average length, middle 80% 3.15–3.16 Å; crystals 4; example RbDyI3.